# Crystal structure (computed, from a machine-learned potential, ±0.05 eV per atom)

ZnFe2H2As2O10
Space group P2_1/c (No. 14), 34 atoms in the conventional cell
Cell: a = 6.627 Å, b = 7.591 Å, c = 9.748 Å, β = 131.10 °
Zn ×2; neighbours 6 O at 2.03–2.15 Å
Fe ×4; neighbours 6 O at 1.90–2.11 Å
As ×4; neighbours 4 O at 1.67–1.68 Å
H ×4; neighbours 1 O at 0.98 Å
O ×4; neighbours 1 As at 1.68 Å, 1 Zn at 2.03 Å, 1 Fe at 2.06 Å
O ×4; neighbours 1 As at 1.68 Å, 1 Fe at 1.94 Å
O ×4; neighbours 1 As at 1.67 Å, 1 Fe at 1.90 Å
O ×4; neighbours 1 As at 1.68 Å, 1 Fe at 2.05 Å, 1 Zn at 2.12 Å
O ×4; neighbours 1 H at 0.98 Å, 2 Fe at 2.01–2.11 Å, 1 Zn at 2.15 Å
Volume 184.8 Å³ per formula unit, formation energy -26.55 eV per formula unit